Crystal structures (calculated, ±3 kJ/mol per atom)

Sm3Si2S8Br
Space group C2/c (No. 15), 56 atoms in the conventional cell
Cell: a = 15.413 Å, b = 7.582 Å, c = 10.746 Å, β = 97.59 °
Sm ×8 at 0.6960 0.3787 0.6830; neighbours 8 S at 2.86–3.03 Å, 1 Br at 3.31 Å
Sm ×4 at 0.0000 0.3863 0.7500; neighbours 8 S at 2.83–3.28 Å, 1 Br at 2.99 Å
Si ×8 at 0.8408 0.5343 0.4716; neighbours 4 S at 2.10–2.12 Å
S ×8 at 0.5647 0.1613 0.5458; neighbours 1 Si at 2.10 Å, 3 Sm at 2.86–3.28 Å
S ×8 at 0.6475 0.9046 0.3359; neighbours 1 Si at 2.10 Å, 3 Sm at 2.83–2.95 Å
S ×8 at 0.7852 0.0718 0.5853; neighbours 1 Si at 2.12 Å, 3 Sm at 2.87–2.96 Å
S ×8 at 0.8550 0.2484 0.8551; neighbours 1 Si at 2.10 Å, 3 Sm at 2.83–3.03 Å
Br ×4 at 0.5000 0.4920 0.7500; neighbours 3 Sm at 2.99–3.31 Å
Volume 311.2 Å³ per formula unit, formation energy -2328 kJ/mol

---

BiO2
Space group Cm (No. 8), 12 atoms in the conventional cell
Cell: a = 11.622 Å, b = 4.167 Å, c = 4.138 Å, β = 99.44 °
Bi ×2 at 0.1398 0.0000 0.3240; neighbours 6 O at 2.11–2.61 Å
Bi ×2 at 0.3738 0.5000 0.6522; neighbours 6 O at 2.04–2.14 Å
O ×2 at 0.0522 0.0000 0.7317; neighbours 3 Bi at 2.04–2.49 Å
O ×2 at 0.3306 0.0000 0.6237; neighbours 3 Bi at 2.14–2.36 Å
O ×2 at 0.1942 0.5000 0.5041; neighbours 3 Bi at 2.08–2.27 Å
O ×2 at 0.4126 0.5000 0.1643; neighbours 3 Bi at 2.09–2.61 Å
Volume 49.4 Å³ per formula unit, formation energy -254 kJ/mol